# CuO2F polymorphs (calculated, ±0.6 kcal/mol)

1) Pc, 42.1 Å³ per formula unit, energy above the lowest 5.9 kcal/mol; a = 3.240 Å, b = 5.784 Å, c = 5.371 Å, β = 123.2 °
   Cu (0.311, 0.297, 0.322): 3 O at 1.91–2.27 Å, 3 F at 1.92–2.29 Å
   O (0.047, 0.883, 0.010): 1 O at 1.30 Å, 2 Cu at 1.94–2.27 Å
   O (0.017, 0.894, 0.476): 1 O at 1.30 Å, 1 Cu at 1.91 Å
   F (0.580, 0.512, 0.647): 3 Cu at 1.92–2.29 Å

2) Imm2, 47.0 Å³ per formula unit, energy above the lowest 0.0 kcal/mol; a = 2.935 Å, b = 11.738 Å, c = 5.457 Å
   Cu (0.500, 0.648, 0.880): 2 O at 1.91 Å, 2 F at 1.94 Å
   O (0.000, 0.948, 0.803): 1 O at 1.21 Å
   O (0.000, 0.561, 0.758): 1 O at 1.43 Å, 2 Cu at 1.91 Å
   F (0.500, 0.764, 0.514): 2 Cu at 1.94 Å

3) C222_1, 43.4 Å³ per formula unit, energy above the lowest 5.4 kcal/mol; a = 6.106 Å, b = 6.305 Å, c = 4.510 Å
   Cu (0.000, 0.712, 0.750): 2 O at 1.87 Å, 2 F at 1.89 Å
   O (0.627, 0.399, 0.476): 1 O at 1.29 Å, 1 Cu at 1.87 Å
   F (0.884, 0.500, 0.000): 2 Cu at 1.89 Å

* * *

# Cu2OF2 polymorphs (±0.8 kcal/mol)

A) C2/c, 53.3 Å³ per formula unit, relative energy 0.0 kcal/mol; a = 8.907 Å, b = 5.201 Å, c = 13.823 Å, β = 92.2 °
   Cu: 2 O at 1.91–1.99 Å, 3 to 4 F at 1.94–2.27 Å
   O: 4 Cu at 1.91–1.99 Å
   F: 3 to 4 Cu at 1.94–2.27 Å
B) Fddd, 72.9 Å³ per formula unit, relative energy 0.2 kcal/mol; a = 6.034 Å, b = 9.504 Å, c = 10.169 Å
   Cu: 2 O at 1.90 Å, 2 F at 1.92 Å
   O: 4 Cu at 1.90 Å
   F: 2 Cu at 1.92 Å
C) P1, 55.3 Å³ per formula unit, relative energy 1.2 kcal/mol; a = 8.202 Å, b = 8.259 Å, c = 8.318 Å, α = 107.9 °, β = 110.6 °, γ = 108.2 °
   Cu: 2 to 5 F at 1.86–2.36 Å, 1 to 3 O at 1.87–2.35 Å
   O: 4 Cu at 1.87–2.35 Å
   F: 2 to 4 Cu at 1.86–2.36 Å

* * *

# Crystal structures (±0.7 kcal/mol per atom)

CuNbO3F
Space group P-1 (No. 2), 12 atoms in the conventional cell
Cell: a = 3.765 Å, b = 6.570 Å, c = 6.584 Å, α = 67.39 °, β = 87.25 °, γ = 81.60 °
Nb ×2; neighbours 5 O at 1.76–2.29 Å, 1 F at 2.11 Å
Cu ×2; neighbours 3 O at 1.88–1.96 Å, 1 F at 1.96 Å
O ×2; neighbours 3 Nb at 1.97–2.29 Å
O ×2; neighbours 1 Nb at 1.89 Å, 2 Cu at 1.93–1.96 Å
O ×2; neighbours 1 Nb at 1.76 Å, 1 Cu at 1.88 Å
F ×2; neighbours 1 Cu at 1.96 Å, 1 Nb at 2.11 Å
Volume 74.4 Å³ per formula unit, formation energy -315 kcal/mol

---

SrCuNb2O6F
Space group I-4m2 (No. 119), 22 atoms in the conventional cell
Cell: a = 3.813 Å, c = 20.214 Å
Sr ×2; neighbours 8 O at 2.67 Å, 4 F at 2.70 Å
Nb ×4; neighbours 5 O at 1.78–1.98 Å, 1 F at 2.39 Å
Cu ×2; neighbours 4 O at 2.10 Å
O ×4; neighbours 1 Nb at 1.78 Å, 2 Cu at 2.10 Å
O ×4; neighbours 2 Nb at 1.98 Å, 2 Sr at 2.67 Å
O ×4; neighbours 2 Nb at 1.97 Å, 2 Sr at 2.67 Å
F ×2; neighbours 2 Nb at 2.39 Å, 4 Sr at 2.70 Å
Volume 146.9 Å³ per formula unit, formation energy -707 kcal/mol

---

Rb2CuNbF6
Space group I4/mmm (No. 139), 20 atoms in the conventional cell
Cell: a = 6.229 Å, c = 8.303 Å
Rb ×4; neighbours 12 F at 3.03–3.11 Å
Nb ×2; neighbours 6 F at 2.04–2.13 Å
Cu ×2; neighbours 6 F at 2.02–2.36 Å
F ×8; neighbours 1 Nb at 2.04 Å, 1 Cu at 2.36 Å, 4 Rb at 3.03 Å
F ×4; neighbours 1 Cu at 2.02 Å, 1 Nb at 2.13 Å, 4 Rb at 3.11 Å
Volume 161.1 Å³ per formula unit, formation energy -604 kcal/mol

---

Rb2CuNdF6
Space group Fm-3m (No. 225), 40 atoms in the conventional cell
Cell: a = 8.929 Å
Rb ×8; neighbours 12 F at 3.16 Å
Nd ×4; neighbours 6 F at 2.24 Å
Cu ×4; neighbours 6 F at 2.23 Å
F ×24; neighbours 1 Cu at 2.23 Å, 1 Nd at 2.24 Å, 4 Rb at 3.16 Å
Volume 178.0 Å³ per formula unit, formation energy -714 kcal/mol